Relaxed crystal structures (computed, ±5 kJ/mol per atom)

### V2O5
Space group P1 (No. 1), 105 atoms in the conventional cell
Cell: a = 10.902 Å, b = 12.111 Å, c = 12.459 Å, α = 84.04 °, β = 85.64 °, γ = 87.20 °
V: neighbours 4 to 6 O at 1.57–2.73 Å, 0 to 1 V at 2.71–2.87 Å
O: neighbours 0 to 4 V at 1.57–2.73 Å, 0 to 1 O at 1.21 Å
Volume 108.7 Å³ per formula unit, formation energy -1475 kJ/mol

### CuN4S4Cl2
Space group Pnma (No. 62), 44 atoms in the conventional cell
Cell: a = 18.296 Å, b = 6.576 Å, c = 6.586 Å
Cu ×4; neighbours 4 Cl at 2.29 Å
S ×8; neighbours 2 N at 1.62 Å
S ×4; neighbours 2 N at 1.63 Å
S ×4; neighbours 2 N at 1.62 Å
N ×8; neighbours 2 S at 1.62 Å
N ×8; neighbours 2 S at 1.63 Å
Cl ×4; neighbours 2 Cu at 2.29 Å
Cl ×4; neighbours 2 Cu at 2.30 Å
Volume 198.1 Å³ per formula unit, formation energy 322 kJ/mol

### Tm4CoB13
Space group P4/mnc (No. 128), 36 atoms in the conventional cell
Cell: a = 7.223 Å, c = 6.770 Å
Tm ×8; neighbours 15 B at 2.53–2.88 Å, 1 Co at 2.66 Å, 7 Tm at 3.39–3.77 Å
Co ×2; neighbours 8 B at 2.13 Å, 4 Tm at 2.66 Å
B ×2; neighbours 4 Tm at 2.63 Å
B ×8; neighbours 3 B at 1.77–1.84 Å, 6 Tm at 2.67–2.88 Å
B ×16; neighbours 3 B at 1.77–1.79 Å, 1 Co at 2.13 Å, 4 Tm at 2.53–2.66 Å
Volume 176.6 Å³ per formula unit, formation energy -961 kJ/mol
Same arrangement of atoms: Y4CoB13, Y4NiB13, Dy4CoB13, Dy4NiB13

Relaxed crystal structures (±1.2 kcal/mol per atom)

Nb12Ga3Ge
Space group Pmmm (No. 47), 16 atoms in the conventional cell
Cell: a = 5.140 Å, b = 5.141 Å, c = 10.279 Å
Nb ×2; neighbours 10 Nb at 2.56–3.15 Å, 2 Ge at 2.87 Å, 2 Ga at 2.88 Å
Nb ×2; neighbours 10 Nb at 2.55–3.16 Å, 4 Ga at 2.87 Å
Nb ×2; neighbours 10 Nb at 2.56–3.17 Å, 4 Ga at 2.87 Å
Nb ×2; neighbours 10 Nb at 2.55–3.15 Å, 2 Ge at 2.87 Å, 2 Ga at 2.88 Å
Nb ×4; neighbours 10 Nb at 2.56–3.17 Å, 1 Ge at 2.85 Å, 3 Ga at 2.88 Å
Ga ×2; neighbours 12 Nb at 2.88 Å
Ga ×1; neighbours 12 Nb at 2.87–2.89 Å
Ge ×1; neighbours 12 Nb at 2.85–2.87 Å
Volume 271.6 Å³ per formula unit, formation energy -94 kcal/mol

Zn3Mn3As4O16
Space group P2_1/c (No. 14), 52 atoms in the conventional cell
Cell: a = 8.392 Å, b = 5.262 Å, c = 15.845 Å, β = 109.74 °
Mn ×4; neighbours 6 O at 2.08–2.50 Å
Mn ×2; neighbours 4 O at 2.05–2.11 Å
Zn ×4; neighbours 4 O at 1.88–2.07 Å
Zn ×2; neighbours 6 O at 2.03–2.15 Å
As ×4; neighbours 4 O at 1.65–1.72 Å
As ×4; neighbours 4 O at 1.65–1.73 Å
O ×4; neighbours 1 As at 1.70 Å, 1 Zn at 2.01 Å, 1 Mn at 2.09 Å
O ×4; neighbours 1 As at 1.68 Å, 1 Mn at 2.11 Å, 1 Zn at 2.12 Å
O ×4; neighbours 1 As at 1.65 Å, 1 Zn at 1.88 Å
O ×4; neighbours 1 As at 1.72 Å, 1 Zn at 2.01 Å, 1 Mn at 2.08 Å
O ×4; neighbours 1 As at 1.67 Å, 2 Mn at 2.05–2.50 Å
O ×4; neighbours 1 As at 1.65 Å, 1 Zn at 2.03 Å
O ×4; neighbours 1 As at 1.73 Å, 1 Zn at 2.07 Å, 2 Mn at 2.11–2.22 Å
O ×4; neighbours 1 As at 1.69 Å, 1 Zn at 2.15 Å, 1 Mn at 2.19 Å
Volume 329.3 Å³ per formula unit, formation energy -1055 kcal/mol

Rb6HgSe4
Space group P6_3mc (No. 186), 22 atoms in the conventional cell
Cell: a = 10.617 Å, c = 8.170 Å
Rb ×6; neighbours 4 Se at 3.33–3.41 Å
Rb ×6; neighbours 6 Se at 3.44–3.95 Å
Hg ×2; neighbours 4 Se at 2.71–2.73 Å
Se ×2; neighbours 1 Hg at 2.73 Å, 9 Rb at 3.41–3.95 Å
Se ×6; neighbours 1 Hg at 2.71 Å, 7 Rb at 3.33–3.65 Å
Volume 398.8 Å³ per formula unit, formation energy -296 kcal/mol